Crystal structures of Zr4N2O5 (calculated, ±7 kJ/mol)

A) P1, 129.7 Å³ per formula unit, energy above the lowest 17.1 kJ/mol; a = 8.763 Å, b = 8.764 Å, c = 8.770 Å, α = 109.4 °, β = 109.4 °, γ = 109.6 °
   Zr: 3 to 7 O at 2.09–2.35 Å, 1 to 3 N at 2.08–2.27 Å
   N: 4 Zr at 2.08–2.27 Å
   O: 4 Zr at 2.09–2.35 Å

B) P1, 129.7 Å³ per formula unit, energy above the lowest 6.8 kJ/mol; a = 8.741 Å, b = 8.764 Å, c = 8.771 Å, α = 109.4 °, β = 109.5 °, γ = 109.3 °
   Zr: 3 to 7 O at 2.07–2.43 Å, 1 to 3 N at 2.05–2.26 Å
   N: 4 Zr at 2.05–2.26 Å
   O: 4 Zr at 2.07–2.43 Å

C) I4cm, 129.7 Å³ per formula unit, energy above the lowest 0.0 kJ/mol; a = 10.163 Å, c = 10.042 Å
   Zr: 0 to 4 N at 2.11–2.20 Å, 2 to 8 O at 2.14–2.28 Å
   N: 4 Zr at 2.11–2.20 Å
   O: 4 Zr at 2.14–2.28 Å


Mixtures of solids and their lowest-energy products at 0 K

Zr3N4 + ScN: no products of lower energy found
La2O3 + Tc: no products of lower energy found
Nd2Se3 + RuSe2: no products of lower energy found


Median bond lengths in relaxed crystals

bond,neighbours,"average length, median (Å)","average length, middle 80% (Å)",crystals,example
Zr(IV)–N,4,2.09,2.07–2.10,11,Ca7ZrN6
Zr(IV)–N,5,2.10,2.09–2.12,5,BaZrN2
Zr(IV)–N,6,2.24,2.21–2.27,9,ZnZrN2


Reactions of solids, 0 K

Zr3N4 + Zn3N2 ⟶ 3 ZnZrN2
Formation energies (eV): Zr3N4 -11.784; Zn3N2 -0.239; ZnZrN2 -4.247.
ΔE = 3×(-4.247) − 1×(-11.784) − 1×(-0.239) ≈ -0.72 ± 0.4 eV

5 P2O5 + Ho2O3 ⟶ 2 HoP5O14
Formation energies (eV): P2O5 -15.77; Ho2O3 -19.57; HoP5O14 -53.35.
ΔE = 2×(-53.35) − 5×(-15.77) − 1×(-19.57) = -8.28 ± 0.7 eV

PdF2 + 3 RbF ⟶ Rb3PdF5
Formation energies (eV): PdF2 -3.74; RbF -5.78; Rb3PdF5 -22.09.
ΔE = 1×(-22.09) − 1×(-3.74) − 3×(-5.78) = -1.01 ± 0.07 eV

CdS + 2 Dy2S3 ⟶ CdDy4S7
Formation energies (eV): CdS -1.602; Dy2S3 -11.985; CdDy4S7 -25.163.
ΔE = 1×(-25.163) − 1×(-1.602) − 2×(-11.985) ≈ 0.41 ± 0.3 eV

InF3 + 3 AgF ⟶ Ag3InF6
Formation energies (eV): InF3 -10.994; AgF -2.115; Ag3InF6 -17.760.
ΔE = 1×(-17.760) − 1×(-10.994) − 3×(-2.115) ≈ -0.42 ± 0.07 eV

ZrF4 + SmF3 ⟶ SmZrF7
Formation energies (eV): ZrF4 -19.89; SmF3 -17.54; SmZrF7 -37.27.
ΔE = 1×(-37.27) − 1×(-19.89) − 1×(-17.54) = 0.16 ± 0.07 eV

Re2O7 + P2O5 ⟶ 2 RePO6
Formation energies (eV): Re2O7 -13.34; P2O5 -15.77; RePO6 -15.17.
ΔE = 2×(-15.17) − 1×(-13.34) − 1×(-15.77) = -1.23 ± 0.3 eV

4 SrO + 3 IrO2 ⟶ Sr4Ir3O10
Formation energies (eV): SrO -6.148; IrO2 -2.588; Sr4Ir3O10 -32.585.
ΔE = 1×(-32.585) − 4×(-6.148) − 3×(-2.588) ≈ -0.23 ± 0.3 eV


Mixtures of solids and their lowest-energy products at 0 K

Zr3N4 + Hf3N4: no products of lower energy found
EuI2 + Ca: no products of lower energy found
10 Eu2O3 + 15 Zr → 17 EuO + 4 Zr3O + 3 EuZrO3   -271 ± 18 kcal/mol


Numbers of N neighbours of Zr, 118 sites with N alone

neighbours: 6, 5, 4, 7, 3, 8, other
share: 42%, 26%, 19%, 4%, 3%, 3%, 2%


Crystal structures of Zr2N2S (±0.8 kcal/mol)

a) P-3m1, 71.6 Å³ per formula unit, relative energy 1.4 kcal/mol; a = 3.598 Å, c = 6.388 Å
   Zr (0.667, 0.333, 0.795): 4 N at 2.13–2.17 Å, 3 S at 2.80 Å
   S (0.000, 0.000, 0.500): 6 Zr at 2.80 Å
   N (0.333, 0.667, 0.865): 4 Zr at 2.13–2.17 Å

b) P6_3/mmc, 71.6 Å³ per formula unit, relative energy 0.0 kcal/mol; a = 3.597 Å, c = 12.776 Å
   Zr (0.333, 0.667, 0.603): 4 N at 2.12–2.18 Å, 3 S at 2.80 Å
   S (0.000, 0.000, 0.250): 6 Zr at 2.80 Å
   N (0.667, 0.333, 0.568): 4 Zr at 2.12–2.18 Å


Reactions of solids, 0 K

Zr3N4 + Sr3N2 → 3 SrZrN2   -285 ± 40 kJ/mol
3 Sm2Se3 + Cr2Se3 → 2 Sm3CrSe6   -22 ± 60 kJ/mol
2 SrO + Nb2O5 → Sr2Nb2O7   -303 ± 18 kJ/mol